# Mixtures of solids and their lowest-energy products at 0 K (calculated)

2 Cr2S3 + 3 Ce = 3 Cr + Ce2S3 + CeCrS3   -1137 ± 40 kJ/mol
PCl3 + 3 MoCl4 = 2 MoCl3 + MoPCl9   -74 ± 13 kJ/mol
CaI2 + CsI = CsCaI3   -15 ± 4 kJ/mol

* * *

# Relaxed crystal structure (±0.7 kcal/mol per atom)

### Li2MgCr3S6O24
Space group P1 (No. 1), 36 atoms in the conventional cell
Cell: a = 8.159 Å, b = 8.280 Å, c = 8.639 Å, α = 98.80 °, β = 103.60 °, γ = 112.68 °
Li ×1 at 0.5703 0.1222 0.5944; neighbours 4 O at 1.92–2.07 Å
Li ×1 at 0.6150 0.3755 0.3388; neighbours 4 O at 1.90–2.11 Å
Mg ×1 at 0.4935 0.4025 0.0030; neighbours 6 O at 2.00–2.24 Å
Cr ×1 at 0.1459 0.9554 0.7024; neighbours 6 O at 1.90–2.24 Å
Cr ×1 at 0.6608 0.8414 0.0103; neighbours 4 O at 1.65–2.23 Å
Cr ×1 at 0.9457 0.0303 0.3179; neighbours 5 O at 1.73–2.13 Å, 1 S at 2.30 Å
S ×1 at 0.9526 0.2182 0.6740; neighbours 3 O at 1.45–1.65 Å
S ×1 at 0.1199 0.1473 0.1534; neighbours 2 O at 1.55–1.60 Å, 1 Cr at 2.30 Å
S ×1 at 0.4895 0.9380 0.2966; neighbours 3 O at 1.47–1.70 Å
S ×1 at 0.4638 0.9982 0.9053; neighbours 3 O at 1.46–1.57 Å
S ×1 at 0.7322 0.8476 0.7543; neighbours 2 O at 1.51–1.84 Å
S ×1 at 0.8707 0.6024 0.1177; neighbours 3 O at 1.49–1.65 Å
O ×1 at 0.2465 0.2104 0.8212; neighbours 1 O at 1.46 Å, 1 Cr at 1.95 Å, 1 Mg at 2.08 Å
O ×1 at 0.4173 0.0191 0.7251; neighbours 1 S at 1.57 Å, 1 Li at 1.92 Å, 1 Cr at 2.02 Å
O ×1 at 0.2268 0.3638 0.2188; neighbours 1 O at 1.46 Å, 1 S at 1.60 Å
O ×1 at 0.5282 0.8787 0.4473; neighbours 1 S at 1.47 Å, 1 Li at 2.07 Å
O ×1 at 0.1138 0.2783 0.8548; neighbours 1 O at 1.46 Å, 1 S at 1.65 Å
O ×1 at 0.0957 0.3440 0.5939; neighbours 1 O at 1.47 Å, 1 S at 1.61 Å
O ×1 at 0.4132 0.4106 0.2048; neighbours 1 O at 1.46 Å, 1 Li at 1.93 Å, 1 Mg at 2.00 Å
O ×1 at 0.6716 0.9474 0.2286; neighbours 1 S at 1.70 Å, 2 Cr at 1.92–1.98 Å
O ×1 at 0.7430 0.5057 0.9448; neighbours 1 S at 1.49 Å, 1 Mg at 2.10 Å
O ×1 at 0.7537 0.5304 0.2239; neighbours 1 S at 1.50 Å, 1 Li at 1.93 Å, 1 Mg at 2.24 Å
O ×1 at 0.9107 0.1106 0.0939; neighbours 1 S at 1.55 Å, 2 Cr at 2.13–2.23 Å
O ×1 at 0.0831 0.6738 0.5686; neighbours 1 O at 1.21 Å, 1 Cr at 2.24 Å
O ×1 at 0.9735 0.2628 0.4203; neighbours 1 O at 1.47 Å, 1 Cr at 1.89 Å
O ×1 at 0.9269 0.8613 0.7790; neighbours 1 S at 1.51 Å, 1 Cr at 1.97 Å
O ×1 at 0.4817 0.6377 0.9436; neighbours 1 Cr at 1.65 Å, 1 Mg at 2.12 Å
O ×1 at 0.8328 0.2985 0.7132; neighbours 1 S at 1.45 Å, 1 Li at 1.97 Å
O ×1 at 0.2647 0.8994 0.9045; neighbours 1 S at 1.51 Å, 1 Cr at 2.00 Å
O ×1 at 0.6942 0.5507 0.5759; neighbours 1 O at 1.28 Å, 1 Li at 2.11 Å
O ×1 at 0.1591 0.6473 0.4699; neighbours 1 O at 1.21 Å
O ×1 at 0.8711 0.8041 0.1309; neighbours 1 S at 1.65 Å, 2 Cr at 1.95–2.06 Å
O ×1 at 0.5567 0.1809 0.0185; neighbours 1 S at 1.46 Å, 1 Mg at 2.10 Å
O ×1 at 0.5881 0.6119 0.6259; neighbours 1 O at 1.28 Å, 1 S at 1.84 Å
O ×1 at 0.5302 0.1337 0.3579; neighbours 1 S at 1.50 Å, 2 Li at 1.90–2.01 Å
O ×1 at 0.0498 0.9725 0.4857; neighbours 2 Cr at 1.73–1.90 Å
Volume 503.7 Å³ per formula unit, formation energy -923 kcal/mol

* * *

# Mixtures of solids and their lowest-energy products at 0 K

6 Cr2S3 + W -> 4 Cr3S4 + WS2
Formation energies (eV): Cr2S3 −4.59; W 0.00; Cr3S4 −6.26; WS2 −2.69.
ΔE = 4×(−6.26) + 1×(−2.69) − 6×(−4.59) − 1×(0.00) = −0.19 ± 1.1 eV

ZrBr4 + Ag -> AgBr + ZrBr3
Formation energies (eV): ZrBr4 −7.22; Ag 0.00; AgBr −0.97; ZrBr3 −6.26.
ΔE = 1×(−0.97) + 1×(−6.26) − 1×(−7.22) − 1×(0.00) = −0.01 ± 0.12 eV

* * *

# MgCr4S10 polymorphs (±2 kcal/mol)

A) Cm, 271.9 Å³ per formula unit, energy above the lowest 0.0 kcal/mol
   Mg: 6 S at 2.42–2.65 Å
   Cr: 6 S at 2.17–2.51 Å
   S: 2 to 3 Cr at 2.17–2.51 Å, 0 to 2 Mg at 2.42–2.65 Å, 0 to 1 S at 2.07 Å

B) Pm, 345.1 Å³ per formula unit, energy above the lowest 118.6 kcal/mol
   Mg: 4 S at 2.43–2.53 Å
   Cr: 5 S at 1.99–2.41 Å
   S: 1 to 3 Cr at 1.99–2.41 Å, 0 to 2 Mg at 2.43–2.53 Å

* * *

# Relaxed crystal structures (±0.03 eV per atom)

### MgCr4S8
Space group F-43m (No. 216), 52 atoms in the conventional cell
Cell: a = 9.818 Å
Mg ×4 at 0.5000 0.5000 0.5000; neighbours 4 S at 2.35 Å
Cr ×16 at 0.8833 0.8833 0.8833; neighbours 6 S at 2.34–2.42 Å
S ×16 at 0.1220 0.1220 0.1220; neighbours 3 Cr at 2.34 Å
S ×16 at 0.6383 0.8617 0.8617; neighbours 1 Mg at 2.35 Å, 3 Cr at 2.42 Å
Volume 236.6 Å³ per formula unit, formation energy -11.42 eV per formula unit

### MgCr4S8
Space group C2 (No. 5), 26 atoms in the conventional cell
Cell: a = 9.650 Å, b = 7.695 Å, c = 7.896 Å, β = 121.21 °
Mg ×2 at 0.5000 0.1905 0.5000; neighbours 4 S at 2.48 Å
Cr ×4 at 0.1499 0.4991 0.9262; neighbours 7 S at 2.38–2.87 Å
Cr ×4 at 0.8494 0.2222 0.8600; neighbours 5 S at 2.20–2.36 Å, 1 Cr at 2.58 Å
S ×4 at 0.1054 0.8006 0.8401; neighbours 3 Cr at 2.36–2.61 Å, 1 Mg at 2.48 Å
S ×4 at 0.8604 0.5034 0.7796; neighbours 3 Cr at 2.27–2.41 Å
S ×4 at 0.0676 0.2032 0.8234; neighbours 4 Cr at 2.20–2.87 Å
S ×4 at 0.7292 0.9853 0.6868; neighbours 2 Cr at 2.21–2.38 Å, 1 Mg at 2.49 Å
Volume 250.8 Å³ per formula unit, formation energy -8.47 eV per formula unit

### MgCr2S4
Space group P1 (No. 1), 7 atoms in the conventional cell
Cell: a = 4.913 Å, b = 4.919 Å, c = 6.087 Å, α = 113.80 °, β = 113.79 °, γ = 90.01 °
Mg ×1 at 0.3516 0.6478 0.5001; neighbours 6 S at 2.46–2.64 Å
Cr ×1 at 0.8510 0.1501 0.5000; neighbours 6 S at 2.36–2.46 Å
Cr ×1 at 0.1046 0.8905 0.0000; neighbours 6 S at 2.37–2.52 Å
S ×1 at 0.6149 0.9272 0.0287; neighbours 3 Cr at 2.36–2.48 Å, 1 Mg at 2.64 Å
S ×1 at 0.8650 0.6634 0.5267; neighbours 3 Cr at 2.37–2.46 Å, 2 Mg at 2.46 Å
S ×1 at 0.0817 0.3866 0.9711; neighbours 3 Cr at 2.36–2.52 Å, 1 Mg at 2.64 Å
S ×1 at 0.3376 0.1344 0.4733; neighbours 3 Cr at 2.37–2.46 Å, 2 Mg at 2.46 Å
Volume 120.8 Å³ per formula unit, formation energy -6.58 eV per formula unit

### MgSmCrS4
Space group Imma (No. 74), 28 atoms in the conventional cell
Cell: a = 7.439 Å, b = 7.687 Å, c = 10.688 Å
Sm ×4 at 0.0000 0.5000 0.0000; neighbours 6 S at 2.71–2.75 Å
Mg ×4 at 0.5000 0.2500 0.8752; neighbours 4 S at 2.41–2.52 Å
Cr ×4 at 0.2500 0.7500 0.7500; neighbours 6 S at 2.44–2.50 Å
S ×8 at 0.5000 0.5336 0.7563; neighbours 2 Cr at 2.50 Å, 1 Mg at 2.52 Å, 1 Sm at 2.75 Å
S ×8 at 0.7458 0.7500 0.9780; neighbours 1 Mg at 2.41 Å, 1 Cr at 2.44 Å, 2 Sm at 2.71 Å
Volume 152.8 Å³ per formula unit, formation energy -10.93 eV per formula unit

### MgCrTiS4
Space group Imma (No. 74), 28 atoms in the conventional cell
Cell: a = 7.187 Å, b = 7.264 Å, c = 10.244 Å
Mg ×4 at 0.0000 0.7500 0.1260; neighbours 4 S at 2.39–2.41 Å
Ti ×4 at 0.2500 0.7500 0.7500; neighbours 6 S at 2.48 Å
Cr ×4 at 0.0000 0.0000 0.5000; neighbours 6 S at 2.42 Å
S ×8 at 0.7241 0.7500 0.9921; neighbours 1 Mg at 2.41 Å, 2 Cr at 2.43 Å, 1 Ti at 2.49 Å
S ×8 at 0.0000 0.5162 0.7360; neighbours 1 Mg at 2.39 Å, 1 Cr at 2.42 Å, 2 Ti at 2.48 Å
Volume 133.7 Å³ per formula unit, formation energy -9.40 eV per formula unit

### MgCr3VS8
Space group R3m (No. 160), 39 atoms in the conventional cell
Cell: a = 7.037 Å, c = 16.667 Å
Mg ×3 at 0.6667 0.3333 0.2152; neighbours 4 S at 2.35 Å
V ×3 at 0.6667 0.3333 0.8109; neighbours 6 S at 2.22–2.54 Å
Cr ×9 at 0.8287 0.6575 0.6685; neighbours 6 S at 2.37–2.42 Å
S ×3 at 0.6667 0.3333 0.5895; neighbours 3 Cr at 2.37 Å
S ×9 at 0.8130 0.6259 0.9196; neighbours 1 Mg at 2.36 Å, 2 Cr at 2.39 Å, 1 V at 2.54 Å
S ×9 at 0.9932 0.4966 0.7513; neighbours 1 V at 2.22 Å, 2 Cr at 2.42 Å
S ×3 at 0.6667 0.3333 0.0742; neighbours 1 Mg at 2.35 Å, 3 Cr at 2.41 Å
Volume 238.2 Å³ per formula unit, formation energy -12.70 eV per formula unit

* * *

# Li3CrSiO5 polymorphs (±6 kJ/mol)

1) P-1, 78.6 Å³ per formula unit, energy above the lowest 17.5 kJ/mol; a = 4.991 Å, b = 5.622 Å, c = 6.125 Å, α = 76.3 °, β = 75.9 °, γ = 73.4 °
   Li: 6 O at 1.94–2.28 Å
   Cr: 6 O at 1.95–1.99 Å
   Si: 6 O at 1.72–1.91 Å
   O: 1 to 2 Si at 1.72–1.91 Å, 3 to 4 Li at 1.94–2.28 Å, 1 to 2 Cr at 1.95–1.99 Å

2) P-1, 79.5 Å³ per formula unit, energy above the lowest 0.0 kJ/mol; a = 4.883 Å, b = 5.655 Å, c = 6.356 Å, α = 104.4 °, β = 97.8 °, γ = 106.4 °
   Li: 6 O at 1.97–2.35 Å
   Cr: 6 O at 1.93–2.03 Å
   Si: 6 O at 1.78–1.84 Å
   O: 1 to 2 Si at 1.78–1.84 Å, 0 to 2 Cr at 1.93–2.03 Å, 3 to 4 Li at 1.97–2.35 Å

* * *

# Mg6CrSiO8 polymorphs (±2 kcal/mol)

a) Amm2, 156.0 Å³ per formula unit, energy above the lowest 0.0 kcal/mol
   Mg: 6 O at 2.00–2.19 Å
   Cr: 6 O at 2.07–2.37 Å
   Si: 2 O at 1.67 Å
   O: 2 to 6 Mg at 2.00–2.19 Å, 0 to 2 Cr at 2.07–2.37 Å, 0 to 1 Si at 1.67 Å
b) Cm, 157.2 Å³ per formula unit, energy above the lowest 6.6 kcal/mol
   Mg: 6 O at 2.05–2.43 Å
   Cr: 6 O at 1.99–2.17 Å
   Si: 3 O at 1.68–2.00 Å
   O: 0 to 1 Si at 1.68–2.00 Å, 0 to 2 Cr at 1.99–2.17 Å, 4 to 6 Mg at 2.05–2.43 Å

* * *

# Isostructural Q2Cr3Si, Q = Ti, Zr and Hf, P6_3/mmc (No. 194) (±1.2 kcal/mol per atom)

compound: Ti2Cr3Si, Zr2Cr3Si, Hf2Cr3Si
a (Å): 4.847, 5.030, 5.015
c (Å): 8.019, 8.331, 8.230
volume per formula unit (Å³): 81.6, 91.3, 89.6
shortest distance from Q (Å): 2.84, 2.95, 2.93
formation energy (kcal/mol): -42, -45, -48

* * *

# Relaxed crystal structures (±0.05 eV/atom)

### Li2Cr3Si3O10
Space group C2/c (No. 15), 72 atoms in the conventional cell
Cell: a = 16.058 Å, b = 4.812 Å, c = 10.263 Å, β = 91.76 °
Li ×8 at 0.4300 0.7453 0.4941; neighbours 4 O at 1.91–2.39 Å
Cr ×8 at 0.3441 0.7341 0.7816; neighbours 5 O at 2.03–2.26 Å
Cr ×4 at 0.2500 0.7500 0.5000; neighbours 6 O at 2.06–2.48 Å
Si ×8 at 0.3506 0.2054 0.5963; neighbours 4 O at 1.61–1.66 Å
Si ×4 at 0.5000 0.3196 0.7500; neighbours 4 O at 1.60–1.66 Å
O ×8 at 0.4394 0.4858 0.8435; neighbours 1 Si at 1.60 Å, 1 Li at 1.91 Å, 1 Cr at 2.03 Å
O ×8 at 0.4461 0.1151 0.6478; neighbours 2 Si at 1.66 Å, 1 Li at 2.39 Å
O ×8 at 0.3461 0.5426 0.5953; neighbours 1 Si at 1.62 Å, 1 Li at 1.98 Å, 2 Cr at 2.06–2.12 Å
O ×8 at 0.3401 0.9460 0.9550; neighbours 1 Si at 1.63 Å, 2 Cr at 2.05–2.12 Å, 1 Li at 2.10 Å
O ×8 at 0.2845 0.0573 0.6877; neighbours 1 Si at 1.61 Å, 3 Cr at 2.05–2.48 Å
Volume 198.1 Å³ per formula unit, formation energy −2.597 eV/atom

---

### SrMn2P2
Space group P-3m1 (No. 164), 5 atoms in the conventional cell
Cell: a = 4.174 Å, c = 7.103 Å
Sr ×1 at 0.0000 0.0000 0.0000; neighbours 6 P at 3.08 Å, 6 Mn at 3.62 Å, 6 Sr at 4.17 Å
Mn ×2 at 0.6667 0.3333 0.3798; neighbours 4 P at 2.48–2.53 Å, 3 Mn at 2.95 Å, 3 Sr at 3.62 Å
P ×2 at 0.6667 0.3333 0.7290; neighbours 4 Mn at 2.48–2.53 Å, 3 Sr at 3.08 Å
Volume 107.2 Å³ per formula unit, formation energy −0.886 eV/atom
Same arrangement of atoms: EuZn2P2, Mg2EuAs2, SrZn2P2, MgAl2C2

---

### LiH10B6O2
Space group C2/m (No. 12), 76 atoms in the conventional cell
Cell: a = 10.765 Å, b = 8.867 Å, c = 7.255 Å, β = 119.08 °
Li ×4 at 0.8597 0.5000 0.4783; neighbours 3 O at 1.91–2.03 Å, 3 B at 2.57–2.63 Å
B ×8 at 0.3978 0.5999 0.7804; neighbours 1 H at 1.19 Å, 5 B at 1.77 Å, 1 Li at 2.63 Å
B ×8 at 0.9300 0.1619 0.0317; neighbours 1 H at 1.19 Å, 5 B at 1.77 Å
B ×4 at 0.6758 0.5000 0.0835; neighbours 1 H at 1.19 Å, 5 B at 1.77 Å, 1 Li at 2.57 Å
B ×4 at 0.4497 0.5000 0.1884; neighbours 1 H at 1.19 Å, 5 B at 1.77 Å
H ×8 at 0.0278 0.7276 0.6198; neighbours 1 O at 0.97 Å
H ×8 at 0.8674 0.5864 0.8246; neighbours 1 O at 0.96 Å
H ×8 at 0.3239 0.6697 0.6240; neighbours 1 B at 1.19 Å
H ×8 at 0.8803 0.2763 0.0539; neighbours 1 B at 1.19 Å
H ×4 at 0.8008 0.5000 0.1445; neighbours 1 B at 1.19 Å
H ×4 at 0.4142 0.5000 0.3204; neighbours 1 B at 1.19 Å
O ×4 at 0.0000 0.6613 0.5000; neighbours 2 H at 0.97 Å, 2 Li at 2.03 Å
O ×4 at 0.8788 0.5000 0.7536; neighbours 2 H at 0.96 Å, 1 Li at 1.91 Å
Volume 151.3 Å³ per formula unit, formation energy −0.600 eV/atom

---

### MgMn6O8F4
Space group P1 (No. 1), 19 atoms in the conventional cell
Cell: a = 5.568 Å, b = 5.755 Å, c = 7.641 Å, α = 108.00 °, β = 96.87 °, γ = 112.31 °
Mg ×1 at 0.9813 0.9921 0.4981; neighbours 3 F at 1.94–2.01 Å, 3 O at 1.98–2.03 Å
Mn ×1 at 0.6856 0.4572 0.1451; neighbours 4 O at 1.87–2.09 Å, 2 F at 2.05–2.31 Å
Mn ×1 at 0.3587 0.9751 0.3103; neighbours 4 O at 1.87–1.99 Å, 2 F at 2.06–2.27 Å
Mn ×1 at 0.6051 0.0716 0.7243; neighbours 4 O at 1.81–2.02 Å, 1 F at 2.54 Å
Mn ×1 at 0.2972 0.5500 0.8598; neighbours 4 O at 1.87–2.00 Å, 1 F at 2.13 Å
Mn ×1 at 0.9884 0.5002 0.5008; neighbours 4 O at 1.89–1.93 Å, 2 F at 2.21–2.27 Å
Mn ×1 at 0.0283 0.0195 0.9957; neighbours 3 O at 1.86–1.91 Å, 3 F at 2.01–2.22 Å
O ×1 at 0.0340 0.6791 0.3224; neighbours 3 Mn at 1.91–1.99 Å, 1 Mg at 2.03 Å
O ×1 at 0.3394 0.7150 0.6831; neighbours 3 Mn at 1.87–1.93 Å
O ×1 at 0.2406 0.8405 0.0433; neighbours 3 Mn at 1.87–1.98 Å
O ×1 at 0.7963 0.1774 0.9711; neighbours 3 Mn at 1.84–2.09 Å
O ×1 at 0.3855 0.1374 0.5724; neighbours 2 Mn at 1.81–1.89 Å, 1 Mg at 2.01 Å
O ×1 at 0.9382 0.3031 0.6680; neighbours 3 Mn at 1.93–2.02 Å, 1 Mg at 1.98 Å
O ×1 at 0.6401 0.3021 0.3279; neighbours 3 Mn at 1.87–1.89 Å
O ×1 at 0.3241 0.3128 0.9870; neighbours 3 Mn at 1.88–1.94 Å
F ×1 at 0.8955 0.8201 0.6806; neighbours 1 Mg at 1.95 Å, 3 Mn at 2.21–2.54 Å
F ×1 at 0.6075 0.7950 0.3484; neighbours 1 Mg at 1.94 Å, 2 Mn at 2.06–2.31 Å
F ×1 at 0.0677 0.1648 0.3073; neighbours 1 Mg at 2.01 Å, 3 Mn at 2.22–2.27 Å
F ×1 at 0.7149 0.6870 0.9828; neighbours 3 Mn at 2.01–2.13 Å
Volume 207.5 Å³ per formula unit, formation energy −2.312 eV/atom

* * *

# Isostructural QCr2Si2, Q = Th, U, Np and Pu, I4/mmm (No. 139) (±0.07 eV/atom)

| compound | a (Å) | c (Å) | volume per formula unit (Å³) | Q–Si distance (Å) | formation energy from the elements (eV/atom) |
| --- | --- | --- | --- | --- | --- |
| ThCr2Si2 | 4.008 | 10.644 | 85.5 | 3.10 | -0.484 |
| UCr2Si2 | 3.890 | 10.527 | 79.7 | 3.00 | -0.345 |
| NpCr2Si2 | 3.885 | 10.642 | 80.3 | 3.00 | -0.339 |
| PuCr2Si2 | 3.879 | 10.721 | 80.7 | 3.00 | -0.394 |